Mixtures of solids and their lowest-energy products at 0 K (computed, machine-learned potential)

ThF4 + In: no products of lower energy found

Rh2S3 + 2 Sc -> 2 Rh + Sc2S3
Formation energies (kcal/mol): Rh2S3 -67; Sc 0; Rh 0; Sc2S3 -255.
ΔE = 2×(0) + 1×(-255) − 1×(-67) − 2×(0) = -188 ± 6 kcal/mol

TlCl + LiCl: no products of lower energy found

Yb2Se3 + 2 Sm -> Yb + 2 SmSe + YbSe
Formation energies (kcal/mol): Yb2Se3 -215; Sm 0; Yb 0; SmSe -104; YbSe -95.
ΔE = 1×(0) + 2×(-104) + 1×(-95) − 1×(-215) − 2×(0) = -88 ± 6 kcal/mol

Na2ThF6 polymorphs (±1.4 kcal/mol)

a) C2/c, 126.9 Å³ per formula unit, energy above the lowest 5.8 kcal/mol
   Na: 8 F at 2.37–2.54 Å
   Na: 8 F at 2.39–2.48 Å
   Th: 8 F at 2.24–2.42 Å
   F: 2 Th at 2.37–2.42 Å, 2 Na at 2.48–2.54 Å
   F: 1 Th at 2.25 Å, 3 Na at 2.37–2.46 Å
   F: 1 Th at 2.24 Å, 3 Na at 2.39–2.45 Å
b) Immm, 127.6 Å³ per formula unit, energy above the lowest 6.7 kcal/mol
   Na: 8 F at 2.36–2.50 Å
   Th: 8 F at 2.25–2.39 Å
   F: 2 Th at 2.39 Å, 2 Na at 2.50 Å
   F: 1 Th at 2.25 Å, 3 Na at 2.36–2.47 Å
c) P321, 116.0 Å³ per formula unit, energy above the lowest 0.0 kcal/mol
   Na: 9 F at 2.28–2.92 Å
   Th: 9 F at 2.26–2.42 Å
   F: 2 Na at 2.28 Å, 2 Th at 2.42 Å
   F: 1 Th at 2.26 Å, 4 Na at 2.42–2.92 Å